## Relaxed crystal structure (computed, ±0.7 kcal/mol per atom)

K2CoI4
Space group P2_1/m (No. 11), 14 atoms in the conventional cell
Cell: a = 7.761 Å, b = 7.950 Å, c = 9.417 Å, β = 107.90 °
K ×2 at 0.2257 0.7500 0.5546; neighbours 8 I at 3.46–4.19 Å
K ×2 at 0.2600 0.7500 0.0669; neighbours 8 I at 3.50–4.13 Å
Co ×2 at 0.7807 0.7500 0.6993; neighbours 4 I at 2.60 Å
I ×2 at 0.5970 0.7500 0.4176; neighbours 1 Co at 2.60 Å, 4 K at 3.50–4.19 Å
I ×4 at 0.9969 0.9968 0.2413; neighbours 1 Co at 2.60 Å, 4 K at 3.53–3.59 Å
I ×2 at 0.5872 0.7500 0.8804; neighbours 1 Co at 2.60 Å, 4 K at 3.46–4.13 Å
Volume 276.5 Å³ per formula unit, formation energy -178 kcal/mol

---

## Relaxed crystal structures (±0.05 eV per atom)

Rb2VO2F4
Space group Cmcm (No. 63), 36 atoms in the conventional cell
Cell: a = 8.445 Å, b = 8.153 Å, c = 8.888 Å
Rb ×8 at 0.7262 0.5000 0.0000; neighbours 4 O at 2.95–3.21 Å, 8 F at 2.96–3.05 Å
V ×4 at 0.5000 0.2131 0.7500; neighbours 2 O at 1.61–2.03 Å, 4 F at 1.83–1.86 Å
O ×4 at 0.5000 0.0153 0.7500; neighbours 1 V at 1.61 Å, 4 Rb at 3.21 Å
O ×4 at 0.5000 0.4620 0.7500; neighbours 1 V at 2.03 Å, 4 Rb at 2.95 Å
F ×8 at 0.5000 0.2261 0.9590; neighbours 1 V at 1.86 Å, 4 Rb at 2.96–2.98 Å
F ×8 at 0.2857 0.2479 0.7500; neighbours 1 V at 1.83 Å, 4 Rb at 3.03–3.05 Å
Volume 153.0 Å³ per formula unit, formation energy -22.53 eV per formula unit

---

Na3AlSi2GeSO12
Space group Cc (No. 9), 80 atoms in the conventional cell
Cell: a = 14.780 Å, b = 8.651 Å, c = 8.736 Å, β = 126.06 °
Na ×4 at 0.8133 0.0673 0.7377; neighbours 8 O at 2.26–2.94 Å
Na ×4 at 0.6772 0.5663 0.7405; neighbours 8 O at 2.25–2.79 Å
Na ×4 at 0.7401 0.7629 0.4933; neighbours 6 O at 2.29–2.52 Å
Al ×4 at 0.1074 0.2545 0.0661; neighbours 6 O at 1.81–2.08 Å
Si ×4 at 0.6448 0.8967 0.7618; neighbours 4 O at 1.59–1.69 Å
Si ×4 at 0.0049 0.9550 0.7566; neighbours 4 O at 1.60–1.65 Å
Ge ×4 at 0.8987 0.7746 0.9392; neighbours 6 O at 1.76–2.21 Å
S ×4 at 0.3574 0.9009 0.7455; neighbours 4 O at 1.45–1.48 Å
O ×4 at 0.6601 0.8583 0.9532; neighbours 1 Si at 1.59 Å, 1 Al at 1.81 Å, 1 Na at 2.26 Å
O ×4 at 0.5800 0.5683 0.9338; neighbours 1 Si at 1.60 Å, 1 Al at 1.88 Å, 2 Na at 2.46–2.79 Å
O ×4 at 0.4620 0.8372 0.9037; neighbours 1 S at 1.45 Å, 1 Al at 1.88 Å, 1 Na at 2.94 Å
O ×4 at 0.3406 0.1308 0.0648; neighbours 1 S at 1.47 Å, 1 Ge at 2.14 Å, 1 Na at 2.47 Å
O ×4 at 0.4127 0.4436 0.0664; neighbours 1 Si at 1.65 Å, 1 Ge at 1.77 Å, 2 Na at 2.57–2.65 Å
O ×4 at 0.5323 0.1891 0.0840; neighbours 1 Si at 1.64 Å, 1 Ge at 1.76 Å, 1 Na at 2.74 Å
O ×4 at 0.2703 0.1741 0.2538; neighbours 1 S at 1.48 Å, 1 Al at 2.08 Å, 3 Na at 2.35–2.50 Å
O ×4 at 0.0824 0.1475 0.2249; neighbours 1 Si at 1.60 Å, 1 Al at 1.88 Å, 2 Na at 2.27–2.34 Å
O ×4 at 0.6552 0.9228 0.2352; neighbours 1 Si at 1.60 Å, 1 Al at 1.89 Å, 2 Na at 2.29–2.32 Å
O ×4 at 0.7466 0.8043 0.7649; neighbours 1 Si at 1.69 Å, 1 Ge at 1.85 Å, 3 Na at 2.25–2.55 Å
O ×4 at 0.9163 0.8531 0.7685; neighbours 1 Si at 1.63 Å, 1 Ge at 1.79 Å, 2 Na at 2.31–2.41 Å
O ×4 at 0.3476 0.0681 0.7563; neighbours 1 S at 1.46 Å, 1 Ge at 2.21 Å, 2 Na at 2.44–2.52 Å
Volume 225.8 Å³ per formula unit, formation energy -49.44 eV per formula unit

---

Sm2ZrCo16
Space group P-3m1 (No. 164), 38 atoms in the conventional cell
Cell: a = 8.409 Å, c = 8.206 Å
Sm ×2 at 0.6667 0.3333 0.7351; neighbours 19 Co at 2.70–3.26 Å, 1 Zr at 3.10 Å, 3 Sm at 4.86 Å
Sm ×2 at 0.0000 0.0000 0.2529; neighbours 18 Co at 2.93–3.27 Å, 5 Sm at 4.06–4.86 Å
Zr ×2 at 0.3333 0.6667 0.8876; neighbours 13 Co at 2.41–2.75 Å, 1 Sm at 3.10 Å
Co ×12 at 0.9618 0.3283 0.2519; neighbours 10 Co at 2.42–3.40 Å, 1 Zr at 2.75 Å, 2 Sm at 2.93–3.00 Å
Co ×3 at 0.0000 0.5000 0.5000; neighbours 10 Co at 2.42–2.55 Å, 2 Sm at 3.10 Å
Co ×3 at 0.0000 0.5000 0.0000; neighbours 8 Co at 2.45–2.47 Å, 2 Zr at 2.60 Å, 2 Sm at 3.26 Å
Co ×6 at 0.3330 0.1665 0.5128; neighbours 9 Co at 2.43–2.58 Å, 3 Sm at 3.04–3.23 Å
Co ×6 at 0.6759 0.8380 0.0235; neighbours 8 Co at 2.39–2.59 Å, 1 Zr at 2.73 Å, 3 Sm at 3.02–3.27 Å
Co ×2 at 0.6667 0.3333 0.4056; neighbours 1 Zr at 2.41 Å, 12 Co at 2.55–2.80 Å, 1 Sm at 2.70 Å
Volume 251.3 Å³ per formula unit, formation energy -1.84 eV per formula unit
Same arrangement of atoms: Ce2HfCo16, Sm2HfCo16, Ce2ZrCo16